Relaxed crystal structures (calculated, from a machine-learned potential, ±6 kJ/mol per atom)

Th3Pa
Space group Pm-3m (No. 221), 4 atoms in the conventional cell
Cell: a = 4.960 Å
Th ×3 at 0.5000 0.0000 0.0000; neighbours 14 Th at 3.51–4.96 Å, 4 Pa at 3.51 Å
Pa ×1 at 0.5000 0.5000 0.5000; neighbours 12 Th at 3.51 Å, 6 Pa at 4.96 Å
Volume 122.0 Å³ per formula unit, formation energy 33 kJ/mol
Same arrangement of atoms: YbU3

---

U4B3C5
Space group Pmm2 (No. 25), 12 atoms in the conventional cell
Cell: a = 3.262 Å, b = 3.617 Å, c = 11.847 Å
U ×1 at 0.0000 0.0000 0.1400; neighbours 5 C at 2.36–2.46 Å, 6 B at 2.73 Å, 14 U at 3.26–4.87 Å
U ×1 at 0.0000 0.5000 0.6345; neighbours 7 C at 2.34–2.70 Å, 4 B at 2.72 Å, 14 U at 3.26–4.87 Å
U ×1 at 0.5000 0.5000 0.3647; neighbours 9 C at 2.33–2.71 Å, 2 B at 2.68 Å, 14 U at 3.26–4.87 Å
U ×1 at 0.5000 0.0000 0.8612; neighbours 5 C at 2.35–2.46 Å, 6 B at 2.73 Å, 14 U at 3.26–4.87 Å
B ×1 at 0.0000 0.5000 0.9656; neighbours 1 C at 1.58 Å, 2 B at 1.83 Å, 6 U at 2.73 Å
B ×1 at 0.5000 0.5000 0.0351; neighbours 1 C at 1.58 Å, 2 B at 1.83 Å, 6 U at 2.73 Å
B ×1 at 0.5000 0.0000 0.5314; neighbours 3 C at 1.56–1.81 Å, 6 U at 2.68–2.72 Å
C ×1 at 0.0000 0.0000 0.3393; neighbours 1 C at 1.49 Å, 5 U at 2.36–2.45 Å
C ×1 at 0.0000 0.5000 0.8322; neighbours 1 B at 1.58 Å, 5 U at 2.34–2.46 Å
C ×1 at 0.5000 0.5000 0.1683; neighbours 1 B at 1.58 Å, 5 U at 2.33–2.46 Å
C ×1 at 0.5000 0.0000 0.6630; neighbours 1 B at 1.56 Å, 5 U at 2.35–2.46 Å
C ×1 at 0.0000 0.0000 0.4648; neighbours 1 C at 1.49 Å, 2 B at 1.81 Å, 6 U at 2.70 Å
Volume 139.8 Å³ per formula unit, formation energy -625 kJ/mol

---

TmCo2Ge2
Space group I4/mmm (No. 139), 10 atoms in the conventional cell
Cell: a = 3.915 Å, c = 10.036 Å
Tm ×2 at 0.5000 0.5000 0.5000; neighbours 10 Ge at 3.04–3.76 Å, 8 Co at 3.18 Å, 4 Tm at 3.91 Å
Co ×4 at 0.0000 0.5000 0.2500; neighbours 4 Ge at 2.32 Å, 4 Co at 2.77 Å, 4 Tm at 3.18 Å
Ge ×4 at 0.5000 0.5000 0.1253; neighbours 4 Co at 2.32 Å, 1 Ge at 2.51 Å, 5 Tm at 3.04–3.76 Å
Volume 76.9 Å³ per formula unit, formation energy -321 kJ/mol
Same arrangement of atoms: NdIr2Si2, CePd2As2, UFe2P2, YRh2Ge2

---

DyRu2Si2
Space group I4/mmm (No. 139), 10 atoms in the conventional cell
Cell: a = 4.155 Å, c = 9.451 Å
Dy ×2 at 0.5000 0.5000 0.5000; neighbours 8 Ru at 3.15 Å, 10 Si at 3.19–3.48 Å, 4 Dy at 4.15 Å
Si ×4 at 0.5000 0.5000 0.1319; neighbours 4 Ru at 2.36 Å, 1 Si at 2.49 Å, 5 Dy at 3.19–3.48 Å
Ru ×4 at 0.5000 0.0000 0.2500; neighbours 4 Si at 2.36 Å, 4 Ru at 2.94 Å, 4 Dy at 3.15 Å
Volume 81.6 Å³ per formula unit, formation energy -432 kJ/mol
Same arrangement of atoms: NdPd2Ge2, YbNi2Si2, CeOs2Si2, ErOs2Si2

---

Mg2VN2
Space group C2/m (No. 12), 20 atoms in the conventional cell
Cell: a = 9.683 Å, b = 4.427 Å, c = 5.968 Å, β = 112.78 °
Mg ×4 at 0.8302 0.5000 0.4015; neighbours 5 N at 2.20–2.25 Å
Mg ×4 at 0.9887 0.0000 0.2528; neighbours 4 N at 2.09–2.22 Å
V ×4 at 0.6528 0.0000 0.1142; neighbours 3 N at 1.83–2.00 Å, 1 V at 2.74 Å
N ×4 at 0.8219 0.0000 0.3928; neighbours 1 V at 1.83 Å, 5 Mg at 2.09–2.25 Å
N ×4 at 0.5033 0.0000 0.7716; neighbours 2 V at 1.88–2.00 Å, 4 Mg at 2.20–2.23 Å
Volume 59.0 Å³ per formula unit, formation energy -361 kJ/mol

---

SnCl3O4
Space group P2_1/c (No. 14), 32 atoms in the conventional cell
Cell: a = 10.485 Å, b = 6.711 Å, c = 12.015 Å, β = 122.45 °
Sn ×4 at 0.8106 0.3948 0.3087; neighbours 2 O at 1.97–2.63 Å, 3 Cl at 2.28 Å
Cl ×4 at 0.9381 0.3990 0.2039; neighbours 1 Sn at 2.28 Å
Cl ×4 at 0.7844 0.0742 0.3558; neighbours 1 Sn at 2.28 Å
Cl ×4 at 0.5808 0.5435 0.1823; neighbours 1 Sn at 2.28 Å
O ×4 at 0.0744 0.4457 0.5292; neighbours 1 O at 1.51 Å, 2 Sn at 1.97–2.63 Å
O ×4 at 0.6624 0.4101 0.5027; neighbours 1 O at 1.28 Å
O ×4 at 0.3019 0.2747 0.5092; neighbours 1 O at 1.26 Å
O ×4 at 0.3273 0.4136 0.4528; neighbours 2 O at 1.26–1.28 Å
Volume 178.3 Å³ per formula unit, formation energy -337 kJ/mol

---

Na6Zn4La4SiS11O48
Space group P1 (No. 1), 222 atoms in the conventional cell
Cell: a = 8.778 Å, b = 15.194 Å, c = 22.583 Å, α = 92.97 °, β = 90.09 °, γ = 90.14 °
Na: neighbours 5 to 9 O at 2.23–3.00 Å
La: neighbours 7 to 9 O at 2.19–3.25 Å
Zn: neighbours 4 to 6 O at 1.86–2.32 Å
Si: neighbours 4 O at 1.61–1.67 Å
S: neighbours 4 O at 1.44–1.52 Å
O: neighbours 0 to 1 S at 1.44–1.52 Å, 0 to 2 La at 2.19–3.25 Å, 0 to 1 Zn at 1.86–2.32 Å, 0 to 1 Si at 1.61–1.67 Å, 0 to 3 Na at 2.23–3.00 Å
Volume 1002.6 Å³ per formula unit, formation energy -15514 kJ/mol

---

NiU2H24As2O24
Space group P-1 (No. 2), 53 atoms in the conventional cell
Cell: a = 7.092 Å, b = 7.097 Å, c = 11.145 Å, α = 82.04 °, β = 81.26 °, γ = 88.89 °
U ×2 at 0.2295 0.7307 0.5813; neighbours 6 O at 1.79–2.30 Å
Ni ×1 at 0.0000 0.0000 0.0000; neighbours 6 O at 2.04–2.09 Å
As ×2 at 0.7444 0.7532 0.4979; neighbours 4 O at 1.68 Å
H ×2 at 0.7279 0.8528 0.9099; neighbours 1 O at 0.98 Å
H ×2 at 0.3398 0.8650 0.9138; neighbours 1 O at 0.98 Å
H ×2 at 0.0635 0.1025 0.7475; neighbours 1 O at 0.97 Å
H ×2 at 0.9301 0.2509 0.8146; neighbours 1 O at 0.98 Å
H ×2 at 0.5638 0.8870 0.7399; neighbours 1 O at 0.97 Å
H ×2 at 0.8281 0.5496 0.7315; neighbours 1 O at 0.98 Å
H ×2 at 0.6166 0.6570 0.2525; neighbours 1 O at 0.97 Å
H ×2 at 0.7283 0.7513 0.0437; neighbours 1 O at 0.98 Å
H ×2 at 0.4656 0.9307 0.1954; neighbours 1 O at 0.98 Å
H ×2 at 0.1766 0.7410 0.8974; neighbours 1 O at 0.97 Å
H ×2 at 0.5541 0.3751 0.8162; neighbours 1 O at 0.98 Å
H ×2 at 0.8114 0.5433 0.8715; neighbours 1 O at 0.97 Å
O ×2 at 0.9115 0.6828 0.5863; neighbours 1 As at 1.68 Å, 1 U at 2.28 Å
O ×2 at 0.5558 0.9319 0.8191; neighbours 2 H at 0.97 Å
O ×2 at 0.4388 0.2995 0.8209; neighbours 2 H at 0.97 Å
O ×2 at 0.1822 0.6849 0.7453; neighbours 1 U at 1.79 Å
O ×2 at 0.8156 0.9528 0.4035; neighbours 1 As at 1.68 Å, 1 U at 2.29 Å
O ×2 at 0.7871 0.4690 0.8091; neighbours 2 H at 0.97 Å
O ×2 at 0.7286 0.2277 0.5823; neighbours 1 U at 1.79 Å
O ×2 at 0.5434 0.7860 0.5936; neighbours 1 As at 1.68 Å, 1 U at 2.30 Å
O ×2 at 0.9884 0.8603 0.1734; neighbours 2 H at 0.97 Å, 1 Ni at 2.04 Å
O ×2 at 0.8126 0.7965 0.9672; neighbours 2 H at 0.98 Å, 1 Ni at 2.09 Å
O ×2 at 0.7118 0.5874 0.4096; neighbours 1 As at 1.68 Å, 1 U at 2.28 Å
O ×2 at 0.2157 0.8156 0.9561; neighbours 2 H at 0.97 Å, 1 Ni at 2.04 Å
Volume 549.1 Å³ per formula unit, formation energy -7758 kJ/mol